## Crystal structures (computed, machine-learned potential, ±0.05 eV/atom)

### ErNi3Ge2
Space group P6/m (No. 175), 72 atoms in the conventional cell
Cell: a = 17.917 Å, c = 3.763 Å
Er ×3; neighbours 6 Ge at 2.91–2.98 Å, 10 Ni at 2.98–3.29 Å, 4 Er at 3.76–4.19 Å
Er ×6; neighbours 6 Ge at 2.87–3.00 Å, 11 Ni at 3.06–3.29 Å, 3 Er at 3.76–4.19 Å
Er ×2; neighbours 9 Ge at 2.95–3.86 Å, 12 Ni at 3.05–3.37 Å, 2 Er at 3.76 Å
Er ×1; neighbours 6 Ge at 3.07 Å, 12 Ni at 3.18 Å, 2 Er at 3.76 Å
Ni ×6; neighbours 4 Ge at 2.42 Å, 4 Ni at 2.56–2.61 Å, 4 Er at 3.18–3.26 Å
Ni ×6; neighbours 4 Ge at 2.37–2.45 Å, 5 Ni at 2.54–2.69 Å, 3 Er at 3.06–3.29 Å
Ni ×6; neighbours 4 Ge at 2.30–2.38 Å, 5 Ni at 2.54–2.76 Å, 3 Er at 3.05–3.23 Å
Ni ×6; neighbours 4 Ge at 2.36–2.48 Å, 4 Ni at 2.61–2.63 Å, 4 Er at 3.17–3.26 Å
Ni ×6; neighbours 4 Ge at 2.33–2.43 Å, 5 Ni at 2.56–2.75 Å, 3 Er at 2.98–3.24 Å
Ni ×6; neighbours 4 Ge at 2.36–2.43 Å, 3 Ni at 2.56–2.76 Å, 5 Er at 3.12–3.37 Å
Ge ×6; neighbours 7 Ni at 2.33–2.45 Å, 3 Er at 2.87–3.86 Å
Ge ×6; neighbours 5 Ni at 2.37–2.48 Å, 4 Er at 2.89–2.98 Å
Ge ×6; neighbours 6 Ni at 2.36–2.44 Å, 3 Er at 2.97–3.07 Å
Ge ×6; neighbours 6 Ni at 2.30–2.43 Å, 3 Er at 2.91–2.95 Å
Volume 87.2 Å³ per formula unit, formation energy -0.679 eV/atom

---

### La2Ce2O7
Space group Fd-3m (No. 227), 88 atoms in the conventional cell
Cell: a = 11.123 Å
La ×16; neighbours 8 O at 2.41–2.62 Å
Ce ×16; neighbours 6 O at 2.23 Å
O ×8; neighbours 4 La at 2.41 Å
O ×48; neighbours 2 Ce at 2.23 Å, 2 La at 2.62 Å
Volume 172.0 Å³ per formula unit, formation energy -3.747 eV/atom
Same arrangement of atoms: Sm2Ti2O7, Ho2Ge2O7, Y2Mn2O7, Eu2Ti2O7

---

### Li2NdTl
Space group Fm-3m (No. 225), 16 atoms in the conventional cell
Cell: a = 6.889 Å
Li ×8; neighbours 4 Tl at 2.98 Å, 4 Nd at 2.98 Å
Nd ×4; neighbours 8 Li at 2.98 Å, 6 Tl at 3.44 Å, 12 Nd at 4.87 Å
Tl ×4; neighbours 8 Li at 2.98 Å, 6 Nd at 3.44 Å
Volume 81.7 Å³ per formula unit, formation energy -0.334 eV/atom
Same arrangement of atoms: CeAgAu2

---

### Hg2BOF4
Space group Pbca (No. 61), 64 atoms in the conventional cell
Cell: a = 9.115 Å, b = 11.889 Å, c = 9.725 Å
Hg ×8; neighbours 1 O at 2.13 Å, 1 Hg at 2.50 Å
Hg ×8; neighbours 1 O at 2.12 Å, 1 Hg at 2.50 Å
B ×8; neighbours 4 F at 1.39–1.41 Å
O ×8; neighbours 2 Hg at 2.12 Å
F ×8; neighbours 1 B at 1.39 Å
F ×8; neighbours 1 B at 1.40 Å
F ×8; neighbours 1 B at 1.41 Å
F ×8; neighbours 1 B at 1.39 Å
Volume 131.7 Å³ per formula unit, formation energy -1.826 eV/atom

---

### RuRh
Space group P-6m2 (No. 187), 2 atoms in the conventional cell
Cell: a = 2.696 Å, c = 4.294 Å
Ru ×1; neighbours 6 Rh at 2.65 Å, 6 Ru at 2.70 Å
Rh ×1; neighbours 6 Ru at 2.65 Å, 6 Rh at 2.70 Å
Volume 27.0 Å³ per formula unit, formation energy 0.026 eV/atom
Same arrangement of atoms: SrEu, TcCo, MoPd, MnZn

---

### Mg14ZnSn
Space group P-6m2 (No. 187), 16 atoms in the conventional cell
Cell: a = 6.300 Å, c = 10.235 Å
Mg ×3; neighbours 10 Mg at 3.10–3.17 Å, 2 Zn at 3.15 Å
Mg ×3; neighbours 10 Mg at 3.14–3.19 Å, 2 Sn at 3.15 Å
Mg ×6; neighbours 1 Zn at 3.09 Å, 10 Mg at 3.10–3.19 Å, 1 Sn at 3.18 Å
Mg ×2; neighbours 12 Mg at 3.13–3.15 Å
Zn ×1; neighbours 12 Mg at 3.09–3.15 Å
Sn ×1; neighbours 12 Mg at 3.15–3.18 Å
Volume 351.8 Å³ per formula unit, formation energy -0.022 eV/atom
Same arrangement of atoms: Mg14WGa, Mg14MoSb, Mg14CeMo, Mg14MoMn


## Crystal structure (±3 kJ/mol per atom)

### Ba2CaV2Si4O14
Space group P1 (No. 1), 23 atoms in the conventional cell
Cell: a = 5.608 Å, b = 7.648 Å, c = 8.155 Å, α = 106.62 °, β = 109.77 °, γ = 90.20 °
Ba ×1 at 0.8697 0.6836 0.6702
Ba ×1 at 0.1734 0.3203 0.3629
Ca ×1 at 0.2117 0.8957 0.4267
V ×1 at 0.0051 0.5560 0.0945
V ×1 at 0.9008 0.1894 0.7127
Si ×1 at 0.4341 0.4881 0.7883
Si ×1 at 0.5959 0.5149 0.2120
Si ×1 at 0.4567 0.9325 0.8190
Si ×1 at 0.6133 0.0956 0.2454
O ×1 at 0.1451 0.3992 0.7016
O ×1 at 0.3753 0.6131 0.2774
O ×1 at 0.1716 0.9811 0.7307
O ×1 at 0.3714 0.0382 0.2828
O ×1 at 0.5705 0.4969 0.0033
O ×1 at 0.6037 0.0104 0.0369
O ×1 at 0.9946 0.7316 0.0128
O ×1 at 0.0162 0.3256 0.9959
O ×1 at 0.4228 0.7007 0.7702
O ×1 at 0.6192 0.3239 0.2651
O ×1 at 0.6071 0.3884 0.6761
O ×1 at 0.8896 0.6197 0.3138
O ×1 at 0.6150 0.9723 0.6984
O ×1 at 0.8756 0.0748 0.3955
Volume 313.5 Å³ per formula unit, formation energy -6675 kJ/mol